## MgSn2O5 polymorphs (calculated, ±7 meV/atom)

1) P2_1/m, 98.2 Å³ per formula unit, energy above the lowest 72 meV/atom; a = 5.088 Å, b = 3.134 Å, c = 12.345 Å, β = 93.6 °
   Mg: 5 O at 2.00–2.29 Å
   Sn: 6 O at 2.01–2.12 Å
   O: 0 to 2 Mg at 2.00–2.29 Å, 2 to 3 Sn at 2.01–2.12 Å
2) Pm, 100.2 Å³ per formula unit, energy above the lowest 106 meV/atom; a = 5.169 Å, b = 3.166 Å, c = 12.315 Å, β = 96.1 °
   Mg: 5 to 6 O at 2.03–2.37 Å
   Sn: 5 to 6 O at 1.90–2.18 Å
   O: 0 to 2 Mg at 2.03–2.37 Å, 1 to 3 Sn at 1.90–2.18 Å
3) Cmcm, 101.8 Å³ per formula unit, energy above the lowest 0 meV/atom; a = 3.909 Å, b = 10.255 Å, c = 10.163 Å
   Mg: 6 O at 1.96–2.25 Å
   Sn: 6 O at 1.98–2.19 Å
   O: 2 to 3 Sn at 1.98–2.19 Å, 1 to 2 Mg at 1.96–2.25 Å

* * *

## MgSnF5 polymorphs (±1.1 kcal/mol)

1) P-1, 99.4 Å³ per formula unit, relative energy 0.0 kcal/mol; a = 5.104 Å, b = 8.458 Å, c = 9.659 Å, α = 107.3 °, β = 92.9 °, γ = 90.6 °
   Mg: 5 to 6 F at 1.89–2.22 Å
   Sn: 4 to 6 F at 1.90–2.54 Å
   F: 0 to 2 Sn at 1.90–2.54 Å, 0 to 2 Mg at 1.89–2.22 Å
2) P1, 104.1 Å³ per formula unit, relative energy 1.5 kcal/mol; a = 5.317 Å, b = 5.586 Å, c = 7.660 Å, α = 106.2 °, β = 101.6 °, γ = 99.3 °
   Mg: 5 F at 1.86–1.98 Å
   Sn: 5 to 6 F at 1.90–2.47 Å
   F: 1 to 2 Sn at 1.90–2.47 Å, 0 to 2 Mg at 1.86–1.98 Å

* * *

## MgSnGe2O6 polymorphs (±7 meV/atom)

a) P2_1/c, 133.4 Å³ per formula unit, energy above the lowest 1 meV/atom; a = 10.259 Å, b = 10.034 Å, c = 5.306 Å, β = 102.4 °
   Mg: 5 O at 1.97–2.31 Å
   Sn: 4 O at 2.13–2.41 Å
   Ge: 4 O at 1.71–1.82 Å
   O: 1 to 2 Ge at 1.71–1.82 Å, 0 to 1 Mg at 1.97–2.31 Å, 0 to 1 Sn at 2.13–2.41 Å
b) C2/c, 127.9 Å³ per formula unit, energy above the lowest 0 meV/atom; a = 9.963 Å, b = 10.032 Å, c = 5.190 Å, β = 99.5 °
   Mg: 6 O at 1.97–2.40 Å
   Sn: 4 O at 2.13–2.28 Å
   Ge: 4 O at 1.71–1.81 Å
   O: 1 to 2 Ge at 1.71–1.81 Å, 1 Mg at 1.97–2.40 Å, 0 to 1 Sn at 2.13–2.28 Å

* * *

## MgSnV3O8 polymorphs (±2 kcal/mol)

a) Cm, 154.1 Å³ per formula unit, relative energy 4.0 kcal/mol; a = 12.183 Å, b = 3.902 Å, c = 6.786 Å, β = 107.2 °
   Mg: 4 O at 1.96–2.06 Å
   V: 5 to 6 O at 1.63–2.14 Å
   Sn: 6 O at 1.97–2.14 Å
   O: 0 to 2 Mg at 1.96–2.06 Å, 1 to 3 V at 1.63–2.14 Å, 0 to 2 Sn at 1.97–2.14 Å
b) P1, 155.9 Å³ per formula unit, relative energy 0.3 kcal/mol; a = 3.944 Å, b = 6.533 Å, c = 6.651 Å, α = 107.0 °, β = 90.1 °, γ = 107.1 °
   Mg: 5 O at 1.96–2.04 Å
   V: 6 O at 1.70–2.32 Å
   Sn: 6 O at 1.95–2.36 Å
   O: 1 to 3 V at 1.70–2.32 Å, 0 to 2 Sn at 1.95–2.36 Å, 0 to 2 Mg at 1.96–2.04 Å
c) P1, 148.6 Å³ per formula unit, relative energy 0.0 kcal/mol; a = 3.786 Å, b = 6.374 Å, c = 6.593 Å, α = 107.5 °, β = 90.5 °, γ = 101.0 °
   Mg: 5 O at 2.08–2.16 Å
   V: 6 O at 1.68–2.28 Å
   Sn: 6 O at 1.97–2.27 Å
   O: 1 to 3 V at 1.68–2.28 Å, 0 to 2 Mg at 2.08–2.16 Å, 0 to 2 Sn at 1.97–2.27 Å
d) Cm, 155.3 Å³ per formula unit, relative energy 3.6 kcal/mol; a = 12.350 Å, b = 3.880 Å, c = 6.775 Å, β = 106.9 °
   Mg: 5 O at 1.98–2.05 Å
   V: 6 O at 1.80–2.21 Å
   Sn: 6 O at 1.94–2.53 Å
   O: 1 to 3 V at 1.80–2.21 Å, 0 to 2 Sn at 1.94–2.53 Å, 0 to 2 Mg at 1.98–2.05 Å

* * *

## MgSnVO4 polymorphs (±1.1 kcal/mol)

A) P1, 85.3 Å³ per formula unit, relative energy 24.2 kcal/mol; a = 3.087 Å, b = 5.285 Å, c = 5.444 Å, α = 74.2 °, β = 88.3 °, γ = 86.7 °
   Mg (0.027, 0.700, 0.692): 4 O at 1.99–2.02 Å
   V (0.542, 0.411, 0.431): 5 O at 2.01–2.23 Å
   Sn (0.975, 0.028, 0.034): 6 O at 2.01–2.23 Å
   O (0.451, 0.189, 0.178): 2 Sn at 2.02 Å, 1 V at 2.08 Å
   O (0.989, 0.321, 0.708): 1 Mg at 1.99 Å, 2 V at 2.01–2.23 Å, 1 Sn at 2.01 Å
   O (0.508, 0.846, 0.845): 2 Mg at 1.99–2.01 Å, 2 Sn at 2.20–2.23 Å
   O (0.014, 0.698, 0.323): 1 Sn at 2.01 Å, 1 Mg at 2.02 Å, 2 V at 2.12–2.14 Å
B) P2/m, 79.7 Å³ per formula unit, relative energy 0.0 kcal/mol; a = 5.116 Å, b = 3.042 Å, c = 5.120 Å, β = 90.6 °
   Mg (0.000, 0.000, 0.500): 6 O at 1.98–2.09 Å
   V (0.500, 0.000, 0.500): 6 O at 2.20–2.26 Å
   Sn (0.000, 0.500, 0.000): 6 O at 2.06–2.11 Å
   O (0.208, 0.000, 0.828): 1 Mg at 1.98 Å, 2 Sn at 2.06 Å, 1 V at 2.26 Å
   O (0.770, 0.500, 0.657): 2 Mg at 2.09 Å, 1 Sn at 2.11 Å, 2 V at 2.20 Å
C) P1, 85.5 Å³ per formula unit, relative energy 22.7 kcal/mol; a = 3.048 Å, b = 5.405 Å, c = 5.413 Å, α = 73.5 °, β = 89.1 °, γ = 89.1 °
   Mg (0.508, 0.796, 0.792): 4 O at 1.96–2.04 Å
   V (0.503, 0.478, 0.477): 6 O at 1.94–2.20 Å
   Sn (0.994, 0.095, 0.095): 5 O at 2.06–2.20 Å
   O (0.498, 0.173, 0.790): 1 V at 2.00 Å, 1 Mg at 2.04 Å, 2 Sn at 2.19 Å
   O (0.015, 0.655, 0.650): 2 Mg at 1.96 Å, 2 V at 2.10–2.20 Å
   O (0.498, 0.789, 0.170): 1 V at 2.00 Å, 1 Mg at 2.03 Å, 2 Sn at 2.19 Å
   O (0.993, 0.331, 0.333): 2 V at 1.94–2.02 Å, 1 Sn at 2.06 Å

* * *

## MgTa2O6 polymorphs (±7 meV/atom)

A) Pmn2_1, 104.8 Å³ per formula unit, relative energy 77 meV/atom; a = 7.475 Å, b = 5.474 Å, c = 5.124 Å
   Mg (0.500, 0.324, 0.533): 6 O at 2.05–2.22 Å
   Ta (0.253, 0.762, 0.512): 6 O at 1.92–2.04 Å
   O (0.682, 0.066, 0.678): 2 Ta at 1.93–2.02 Å, 1 Mg at 2.10 Å
   O (0.309, 0.524, 0.774): 2 Ta at 1.92–2.04 Å, 1 Mg at 2.18 Å
   O (0.500, 0.227, 0.147): 2 Ta at 2.02 Å, 1 Mg at 2.05 Å
   O (0.500, 0.711, 0.401): 2 Ta at 1.95 Å, 1 Mg at 2.22 Å

B) P4_2/mnm, 101.5 Å³ per formula unit, relative energy 0 meV/atom; a = 4.706 Å, c = 9.167 Å
   Mg (0.000, 0.000, 0.000): 6 O at 2.07–2.09 Å
   Ta (0.500, 0.500, 0.832): 6 O at 1.97–1.99 Å
   O (0.702, 0.702, 0.675): 2 Ta at 1.97–1.99 Å, 1 Mg at 2.09 Å
   O (0.311, 0.311, 0.000): 2 Ta at 1.99 Å, 1 Mg at 2.07 Å